# Crystal structures of Na3YN2 (computed, ±7 meV/atom)

1) P2_1/c, 131.6 Å³ per formula unit, relative energy 189 meV/atom
   Na: 3 N at 2.41–2.48 Å
   Na: 4 N at 2.53–2.70 Å
   Na: 1 N at 2.40 Å
   Y: 3 N at 2.20–2.23 Å
   N: 2 Y at 2.20–2.23 Å, 4 Na at 2.40–2.70 Å
   N: 1 N at 1.29 Å, 1 Y at 2.20 Å, 4 Na at 2.41–2.69 Å
2) Ia-3, 94.9 Å³ per formula unit, relative energy 0 meV/atom
   Na: 4 N at 2.54–2.63 Å
   Y: 4 N at 2.31–2.32 Å
   N: 2 Y at 2.31 Å, 6 Na at 2.60 Å
   N: 2 Y at 2.32 Å, 6 Na at 2.54–2.63 Å


# Crystal structures of Na3YSiGeP2O12 (±3 kcal/mol)

a) P1, 246.8 Å³ per formula unit, energy above the lowest 0.0 kcal/mol
   Na: 5 to 8 O at 2.19–3.04 Å
   Y: 6 to 7 O at 2.14–2.64 Å
   Si: 4 O at 1.58–1.74 Å
   Ge: 4 to 6 O at 1.73–2.01 Å
   P: 4 O at 1.49–1.60 Å
   O: 0 to 1 P at 1.49–1.60 Å, 0 to 1 Y at 2.14–2.64 Å, 1 to 3 Na at 2.19–3.04 Å, 0 to 1 Si at 1.58–1.74 Å, 0 to 1 Ge at 1.73–2.01 Å

b) Cc, 259.3 Å³ per formula unit, energy above the lowest 4.4 kcal/mol
   Na: 6 to 7 O at 2.23–2.93 Å
   Y: 6 O at 2.13–2.31 Å
   Si: 4 O at 1.59–1.66 Å
   Ge: 5 O at 1.80–1.91 Å
   P: 4 O at 1.49–1.58 Å
   O: 0 to 1 Si at 1.59–1.66 Å, 0 to 1 Y at 2.13–2.31 Å, 1 to 3 Na at 2.23–2.93 Å, 0 to 1 P at 1.49–1.58 Å, 0 to 1 Ge at 1.80–1.91 Å


# Crystal structures of Na3YSnSiP2O12

a) Cc, 261.9 Å³ per formula unit, relative energy 1.7 kcal/mol; a = 15.572 Å, b = 9.076 Å, c = 9.032 Å, β = 124.9 °
   Na: 6 to 8 O at 2.28–2.96 Å
   Y: 6 O at 2.05–2.30 Å
   Si: 4 O at 1.58–1.66 Å
   Sn: 6 O at 2.01–2.14 Å
   P: 4 O at 1.51–1.56 Å
   O: 0 to 1 Si at 1.58–1.66 Å, 0 to 1 Y at 2.05–2.30 Å, 0 to 3 Na at 2.28–2.96 Å, 0 to 1 P at 1.51–1.56 Å, 0 to 1 Sn at 2.01–2.14 Å
b) Cc, 258.5 Å³ per formula unit, relative energy 0.0 kcal/mol; a = 15.683 Å, b = 8.965 Å, c = 22.066 Å, β = 90.5 °
   Na: 5 to 9 O at 2.25–3.04 Å
   Y: 6 O at 2.12–2.35 Å
   Si: 4 O at 1.59–1.67 Å
   Sn: 6 O at 1.99–2.18 Å
   P: 4 O at 1.50–1.56 Å
   O: 0 to 1 P at 1.50–1.56 Å, 0 to 1 Y at 2.12–2.35 Å, 0 to 3 Na at 2.25–3.04 Å, 0 to 1 Si at 1.59–1.67 Å, 0 to 1 Sn at 1.99–2.18 Å


# Crystal structures of Na3YTaSi2PO12 (±13 kJ/mol)

a) Cc, 264.5 Å³ per formula unit, relative energy 17.6 kJ/mol; a = 15.660 Å, b = 9.080 Å, c = 9.135 Å, β = 125.5 °
   Na: 6 to 8 O at 2.35–3.04 Å
   Y: 6 O at 2.05–2.26 Å
   Ta: 6 O at 1.94–2.16 Å
   Si: 4 O at 1.57–1.71 Å
   P: 4 O at 1.50–1.59 Å
   O: 0 to 1 P at 1.50–1.59 Å, 0 to 1 Y at 2.05–2.26 Å, 1 to 3 Na at 2.35–3.04 Å, 0 to 1 Si at 1.57–1.71 Å, 0 to 1 Ta at 1.94–2.16 Å
b) Cc, 262.0 Å³ per formula unit, relative energy 0.0 kJ/mol; a = 15.612 Å, b = 27.220 Å, c = 8.914 Å, β = 123.9 °
   Na: 6 to 8 O at 2.27–3.04 Å
   Y: 6 O at 2.08–2.34 Å
   Ta: 6 O at 1.90–2.15 Å
   Si: 4 O at 1.57–1.73 Å
   P: 4 O at 1.48–1.58 Å
   O: 0 to 1 Si at 1.57–1.73 Å, 0 to 1 Ta at 1.90–2.15 Å, 0 to 3 Na at 2.27–3.04 Å, 0 to 1 Y at 2.08–2.34 Å, 0 to 1 P at 1.48–1.58 Å


# Crystal structures of Na3YZrSiP2O12 (±3 kcal/mol)

A) Cc, 268.2 Å³ per formula unit, energy above the lowest 0.2 kcal/mol; a = 15.780 Å, b = 9.146 Å, c = 9.069 Å, β = 124.9 °
   Na: 6 to 9 O at 2.32–3.01 Å
   Y: 6 O at 2.06–2.30 Å
   Zr: 6 O at 2.04–2.19 Å
   Si: 4 O at 1.59–1.66 Å
   P: 4 O at 1.51–1.56 Å
   O: 0 to 1 Si at 1.59–1.66 Å, 0 to 1 Y at 2.06–2.30 Å, 1 to 3 Na at 2.32–3.01 Å, 0 to 1 P at 1.51–1.56 Å, 0 to 1 Zr at 2.04–2.19 Å

B) Cc, 270.3 Å³ per formula unit, energy above the lowest 0.0 kcal/mol; a = 15.787 Å, b = 9.124 Å, c = 22.521 Å, β = 90.6 °
   Na: 5 to 7 O at 2.26–2.99 Å
   Y: 6 O at 2.13–2.32 Å
   Zr: 6 O at 1.98–2.18 Å
   Si: 4 O at 1.59–1.67 Å
   P: 4 O at 1.50–1.57 Å
   O: 0 to 1 P at 1.50–1.57 Å, 0 to 1 Y at 2.13–2.32 Å, 0 to 3 Na at 2.26–2.99 Å, 0 to 1 Si at 1.59–1.67 Å, 0 to 1 Zr at 1.98–2.18 Å


# Crystal structures of Na3ZnB5O10

A) Pbca, 213.2 Å³ per formula unit, relative energy 0.2 kcal/mol; a = 7.858 Å, b = 12.072 Å, c = 17.983 Å
   Na: 6 to 7 O at 2.27–3.02 Å
   Zn: 4 O at 1.94–1.97 Å
   B: 3 to 4 O at 1.32–1.47 Å
   O: 1 to 2 B at 1.32–1.47 Å, 0 to 1 Zn at 1.94–1.97 Å, 1 to 3 Na at 2.27–3.02 Å

B) P2_1/c, 211.6 Å³ per formula unit, relative energy 0.0 kcal/mol; a = 6.510 Å, b = 18.110 Å, c = 7.887 Å, β = 114.4 °
   Na: 6 to 7 O at 2.27–3.01 Å
   Zn: 4 O at 1.93–1.98 Å
   B: 3 to 4 O at 1.32–1.47 Å
   O: 1 to 2 B at 1.32–1.47 Å, 1 to 3 Na at 2.27–3.01 Å, 0 to 1 Zn at 1.93–1.98 Å